Crystal structures (computed, ±0.03 eV/atom)

### LiBa3As2O8
Space group Cm (No. 8), 28 atoms in the conventional cell
Cell: a = 10.610 Å, b = 5.567 Å, c = 8.605 Å, β = 123.27 °
Ba ×2 at 0.7819 0.0000 0.4121
Ba ×2 at 0.2057 0.0000 0.6348
Ba ×2 at 0.0318 0.0000 0.9688
Li ×2 at 0.8619 0.0000 0.1441
As ×2 at 0.1240 0.5000 0.7990
As ×2 at 0.9023 0.5000 0.2246
O ×2 at 0.6480 0.0000 0.0386
O ×2 at 0.2994 0.0000 0.9905
O ×4 at 0.0040 0.7413 0.6951
O ×2 at 0.2256 0.5000 0.6758
O ×2 at 0.7874 0.5000 0.3028
O ×4 at 0.0069 0.2449 0.2928
Volume 212.4 Å³ per formula unit, formation energy −2.366 eV/atom

---

### LiBa3As2O8
Space group P1 (No. 1), 14 atoms in the conventional cell
Cell: a = 5.661 Å, b = 5.740 Å, c = 7.315 Å, α = 85.20 °, β = 89.37 °, γ = 61.83 °
Ba ×1 at 0.3478 0.3128 0.6832
Ba ×1 at 0.6670 0.6744 0.3649
Ba ×1 at 0.0137 0.9872 0.0039
Li ×1 at 0.0229 0.9867 0.5490
As ×1 at 0.3182 0.3494 0.2304
As ×1 at 0.6741 0.6571 0.8151
O ×1 at 0.2252 0.4476 0.0098
O ×1 at 0.5660 0.8707 0.0020
O ×1 at 0.6493 0.1944 0.2832
O ×1 at 0.1867 0.6335 0.3391
O ×1 at 0.1811 0.1646 0.3247
O ×1 at 0.8363 0.3348 0.6894
O ×1 at 0.3676 0.7959 0.6923
O ×1 at 0.8358 0.8075 0.6880
Volume 208.7 Å³ per formula unit, formation energy −2.458 eV/atom